NdCl2 polymorphs (computed, machine-learned potential, ±7 meV/atom)

1) Pnma, 76.6 Å³ per formula unit, energy above the lowest 0 meV/atom; a = 7.529 Å, b = 4.518 Å, c = 9.003 Å
   Nd (0.251, 0.750, 0.117): 9 Cl at 2.92–3.42 Å
   Cl (0.357, 0.750, 0.429): 4 Nd at 2.92–3.00 Å
   Cl (0.474, 0.750, 0.831): 5 Nd at 3.07–3.42 Å

2) P4_2/mnm, 102.1 Å³ per formula unit, energy above the lowest 100 meV/atom; a = 6.695 Å, c = 4.556 Å
   Nd (0.500, 0.500, 0.000): 6 Cl at 2.90–2.92 Å
   Cl (0.807, 0.807, 0.000): 3 Nd at 2.90–2.92 Å

---

G2NaNdCl6 (Fm-3m), G = K, Rb and Cs (±0.03 eV per atom)

K2NaNdCl6: a 10.665 Å; volume per formula unit 303.2 Å³; G–Cl distance 3.77 Å; energy of formation -23.47 eV per formula unit. Rb2NaNdCl6: a 10.698 Å; volume per formula unit 306.1 Å³; G–Cl distance 3.78 Å; energy of formation -24.02 eV per formula unit. Cs2NaNdCl6: a 10.772 Å; volume per formula unit 312.5 Å³; G–Cl distance 3.81 Å; energy of formation -24.71 eV per formula unit.